## Crystal structures of CH9N9 (calculated, from a machine-learned potential, ±3 kcal/mol)

1) P-1, 161.5 Å³ per formula unit, energy above the lowest 0.0 kcal/mol
   H: 1 N at 1.01–1.05 Å
   C: 3 N at 1.34–1.40 Å
   N: 1 to 2 N at 1.26–1.44 Å, 0 to 1 C at 1.34–1.40 Å, 0 to 3 H at 1.01–1.05 Å
2) P2_1/c, 163.0 Å³ per formula unit, energy above the lowest 11.5 kcal/mol
   H: 1 N at 1.01 Å
   C: 3 N at 1.33 Å
   N: 1 to 2 N at 1.17–1.40 Å, 0 to 2 H at 1.01 Å, 0 to 1 C at 1.33 Å


## Relaxed crystal structures (±0.05 eV/atom)

### C6H18Si2Te
Space group C2/c (No. 15), 108 atoms in the conventional cell
Cell: a = 9.383 Å, b = 11.066 Å, c = 11.559 Å, β = 103.81 °
Si ×8 at 0.6876 0.8860 0.7079; neighbours 3 C at 1.86 Å, 1 Te at 2.51 Å
Te ×4 at 0.5000 0.0308 0.7500; neighbours 2 Si at 2.51 Å
H ×8 at 0.7333 0.7772 0.9010; neighbours 1 C at 1.09 Å
H ×8 at 0.3835 0.2643 0.8342; neighbours 1 C at 1.09 Å
H ×8 at 0.8559 0.8995 0.9079; neighbours 1 C at 1.09 Å
H ×8 at 0.5255 0.7067 0.6469; neighbours 1 C at 1.09 Å
H ×8 at 0.5409 0.7944 0.5226; neighbours 1 C at 1.09 Å
H ×8 at 0.6873 0.6991 0.5942; neighbours 1 C at 1.10 Å
H ×8 at 0.8919 0.9254 0.6129; neighbours 1 C at 1.09 Å
H ×8 at 0.7370 0.0148 0.5473; neighbours 1 C at 1.09 Å
H ×8 at 0.8511 0.0563 0.6871; neighbours 1 C at 1.09 Å
C ×8 at 0.8003 0.8263 0.8515; neighbours 3 H at 1.09 Å, 1 Si at 1.86 Å
C ×8 at 0.6011 0.7598 0.6088; neighbours 3 H at 1.09 Å, 1 Si at 1.87 Å
C ×8 at 0.8028 0.9799 0.6316; neighbours 3 H at 1.09 Å, 1 Si at 1.87 Å
Volume 291.4 Å³ per formula unit, formation energy −0.225 eV/atom

### Ti2CH
Space group R-3m (No. 166), 12 atoms in the conventional cell
Cell: a = 3.085 Å, c = 14.297 Å
Ti ×6 at 0.3333 0.6667 0.4221; neighbours 3 C at 2.10 Å, 3 H at 2.19 Å, 3 Ti at 2.85 Å
H ×3 at 0.3333 0.6667 0.6667; neighbours 6 Ti at 2.19 Å
C ×3 at 0.0000 0.0000 0.5000; neighbours 6 Ti at 2.10 Å
Volume 39.3 Å³ per formula unit, formation energy −0.707 eV/atom